# Crystal structures (calculated, ±0.03 eV/atom)

CoCO3
Space group R-3c (No. 167), 30 atoms in the conventional cell
Cell: a = 4.641 Å, c = 14.830 Å
Co ×6 at 0.3333 0.6667 0.1667; neighbours 6 O at 2.10 Å
C ×6 at 0.6667 0.3333 0.0833; neighbours 3 O at 1.28 Å
O ×18 at 0.6667 0.0569 0.0833; neighbours 1 C at 1.28 Å, 2 Co at 2.10 Å
Volume 46.1 Å³ per formula unit, formation energy -1.524 eV/atom
Same arrangement of atoms: LiNO3, GaBO3, CrBO3, NaCO3

CoC4O4
Space group R3m (No. 160), 27 atoms in the conventional cell
Cell: a = 8.139 Å, c = 8.755 Å
Co ×3 at 0.0000 0.0000 0.5354; neighbours 4 C at 1.82 Å
C ×9 at 0.7436 0.8718 0.5664; neighbours 1 O at 1.14 Å, 1 Co at 1.83 Å
C ×3 at 0.0000 0.0000 0.3272; neighbours 1 O at 1.14 Å, 1 Co at 1.82 Å
O ×3 at 0.0000 0.0000 0.1972; neighbours 1 C at 1.14 Å
O ×9 at 0.5829 0.7914 0.5805; neighbours 1 C at 1.14 Å
Volume 167.4 Å³ per formula unit, formation energy -0.645 eV/atom

Co2C3O9
Space group P1 (No. 1), 28 atoms in the conventional cell
Cell: a = 7.191 Å, b = 7.511 Å, c = 7.591 Å, α = 110.06 °, β = 107.10 °, γ = 109.29 °
Co ×1 at 0.4954 0.8795 0.0331; neighbours 6 O at 1.86–2.09 Å
Co ×1 at 0.1167 0.6225 0.1720; neighbours 6 O at 1.86–2.21 Å
Co ×1 at 0.0484 0.0508 0.5007; neighbours 6 O at 1.94–2.17 Å
Co ×1 at 0.3870 0.5038 0.5371; neighbours 6 O at 1.87–2.24 Å
C ×1 at 0.9251 0.2332 0.1786; neighbours 3 O at 1.27 Å
C ×1 at 0.2943 0.0761 0.2427; neighbours 3 O at 1.27–1.30 Å
C ×1 at 0.6063 0.8283 0.3998; neighbours 3 O at 1.26–1.30 Å
C ×1 at 0.1966 0.7879 0.5998; neighbours 3 O at 1.25–1.31 Å
C ×1 at 0.2011 0.4028 0.8124; neighbours 3 O at 1.25–1.31 Å
C ×1 at 0.7605 0.6702 0.9180; neighbours 3 O at 1.26–1.29 Å
O ×1 at 0.7155 0.1260 0.0685; neighbours 1 C at 1.27 Å, 1 Co at 1.86 Å
O ×1 at 0.2815 0.9760 0.0634; neighbours 1 C at 1.27 Å, 1 Co at 1.94 Å
O ×1 at 0.0376 0.3328 0.1077; neighbours 1 C at 1.28 Å, 1 Co at 1.89 Å
O ×1 at 0.7188 0.7661 0.0613; neighbours 1 C at 1.26 Å, 1 Co at 2.04 Å
O ×1 at 0.4307 0.6948 0.3933; neighbours 1 C at 1.30 Å, 2 Co at 2.08–2.13 Å
O ×1 at 0.5879 0.9582 0.3321; neighbours 1 C at 1.27 Å, 1 Co at 1.97 Å
O ×1 at 0.7887 0.8283 0.4705; neighbours 1 C at 1.26 Å, 1 Co at 1.94 Å
O ×1 at 0.0535 0.6491 0.4079; neighbours 1 C at 1.28 Å, 1 Co at 1.94 Å
O ×1 at 0.4070 0.2806 0.3490; neighbours 1 C at 1.27 Å, 1 Co at 1.87 Å
O ×1 at 0.1904 0.9639 0.3144; neighbours 1 C at 1.30 Å, 2 Co at 2.03–2.21 Å
O ×1 at 0.0296 0.2472 0.3562; neighbours 1 C at 1.28 Å, 2 Co at 2.13–2.24 Å
O ×1 at 0.3152 0.7257 0.7069; neighbours 1 C at 1.31 Å, 2 Co at 2.05–2.08 Å
O ×1 at 0.2277 0.9774 0.6862; neighbours 1 C at 1.25 Å, 1 Co at 1.97 Å
O ×1 at 0.0107 0.2457 0.7271; neighbours 1 C at 1.25 Å, 1 Co at 2.00 Å
O ×1 at 0.3253 0.3729 0.7214; neighbours 1 C at 1.31 Å, 2 Co at 2.04–2.17 Å
O ×1 at 0.2747 0.5805 0.9791; neighbours 1 C at 1.28 Å, 2 Co at 2.09–2.10 Å
O ×1 at 0.6875 0.6632 0.7374; neighbours 1 C at 1.29 Å, 1 Co at 1.88 Å
O ×1 at 0.8801 0.5787 0.9461; neighbours 1 C at 1.28 Å, 1 Co at 1.86 Å
Volume 161.4 Å³ per formula unit, formation energy -1.222 eV/atom